## Relaxed crystal structures (computed, from a machine-learned potential, ±0.03 eV/atom)

K2LaI5
Space group Pnma (No. 62), 32 atoms in the conventional cell
Cell: a = 14.221 Å, b = 9.783 Å, c = 9.036 Å
K ×8 at 0.1735 0.0035 0.4442; neighbours 9 I at 3.54–4.39 Å
La ×4 at 0.4936 0.7500 0.4170; neighbours 7 I at 3.20–3.28 Å
I ×4 at 0.3155 0.7500 0.6352; neighbours 1 La at 3.21 Å, 4 K at 3.63–3.69 Å
I ×8 at 0.4194 0.0477 0.3278; neighbours 2 La at 3.20–3.28 Å, 3 K at 3.68–4.39 Å
I ×4 at 0.4949 0.7500 0.0582; neighbours 1 La at 3.24 Å, 4 K at 3.55 Å
I ×4 at 0.2129 0.7500 0.1681; neighbours 1 La at 3.21 Å, 4 K at 3.54–3.56 Å
Volume 314.3 Å³ per formula unit, formation energy -1.739 eV/atom

LiCu4P3O12
Space group P1 (No. 1), 80 atoms in the conventional cell
Cell: a = 6.451 Å, b = 8.579 Å, c = 15.235 Å, α = 89.69 °, β = 89.81 °, γ = 89.77 °
Li: neighbours 4 to 5 O at 1.93–2.46 Å
Cu: neighbours 4 to 6 O at 1.84–2.47 Å
P: neighbours 4 O at 1.50–1.60 Å
O: neighbours 1 P at 1.50–1.60 Å, 1 to 3 Cu at 1.84–2.47 Å, 0 to 1 Li at 1.93–2.46 Å
Volume 210.8 Å³ per formula unit, formation energy -1.880 eV/atom